Relaxed crystal structures (computed, from a machine-learned potential, ±0.15 kcal/mol per atom)

Dy
Space group Fm-3m (No. 225), 4 atoms in the conventional cell
Cell: a = 4.948 Å
Dy ×4 at 0.0000 0.0000 0.0000; neighbours 12 Dy at 3.50 Å
Volume 30.3 Å³ per formula unit, formation energy 1 kcal/mol
Same arrangement of atoms: Pm, Al, Y, In

Dy
Space group R-3m (No. 166), 9 atoms in the conventional cell
Cell: a = 3.522 Å, c = 25.485 Å
Dy ×3 at 0.6667 0.3333 0.3333; neighbours 12 Dy at 3.49–3.52 Å
Dy ×6 at 0.0000 0.0000 0.2221; neighbours 12 Dy at 3.48–3.52 Å
Volume 30.4 Å³ per formula unit, formation energy 0 kcal/mol
Same arrangement of atoms: Li, Re, Mg, Lu